Relaxed crystal structures (calculated, ±0.05 eV/atom)

ScTiRh2
Space group I4/mmm (No. 139), 8 atoms in the conventional cell
Cell: a = 4.377 Å, c = 6.470 Å
Sc ×2 at 0.0000 0.0000 0.0000; neighbours 8 Rh at 2.72 Å, 6 Ti at 3.09–3.23 Å
Ti ×2 at 0.5000 0.5000 0.0000; neighbours 8 Rh at 2.72 Å, 6 Sc at 3.09–3.23 Å
Rh ×4 at 0.0000 0.5000 0.7500; neighbours 4 Ti at 2.72 Å, 4 Sc at 2.72 Å, 6 Rh at 3.09–3.23 Å
Volume 62.0 Å³ per formula unit, formation energy -0.860 eV/atom

MnFe2Al
Space group F-43m (No. 216), 16 atoms in the conventional cell
Cell: a = 5.851 Å
Mn ×4 at 0.5000 0.0000 0.5000; neighbours 10 Fe at 2.53–2.93 Å, 4 Al at 2.53 Å
Al ×4 at 0.2500 0.7500 0.7500; neighbours 10 Fe at 2.53–2.93 Å, 4 Mn at 2.53 Å
Fe ×4 at 0.5000 0.5000 0.5000; neighbours 4 Al at 2.53 Å, 4 Fe at 2.53 Å, 6 Mn at 2.93 Å
Fe ×4 at 0.7500 0.2500 0.2500; neighbours 4 Fe at 2.53 Å, 4 Mn at 2.53 Å, 6 Al at 2.93 Å
Volume 50.1 Å³ per formula unit, formation energy -0.131 eV/atom

* * *

Relaxed crystal structure (±0.7 kcal/mol per atom)

### NaBeSi3O8
Space group Pnma (No. 62), 104 atoms in the conventional cell
Cell: a = 12.552 Å, b = 13.628 Å, c = 7.282 Å
Na ×8 at 0.1096 0.0570 0.4888; neighbours 7 O at 2.33–2.95 Å
Be ×8 at 0.4882 0.9993 0.6560; neighbours 4 O at 1.57–1.65 Å
Si ×8 at 0.1597 0.1380 0.9648; neighbours 4 O at 1.59–1.63 Å
Si ×8 at 0.3500 0.1359 0.2426; neighbours 4 O at 1.59–1.64 Å
Si ×8 at 0.3248 0.1390 0.6686; neighbours 4 O at 1.58–1.64 Å
O ×4 at 0.1259 0.2500 0.0076; neighbours 2 Si at 1.62 Å
O ×8 at 0.2043 0.1303 0.7552; neighbours 2 Si at 1.63 Å, 1 Na at 2.48 Å
O ×8 at 0.0600 0.0670 0.9850; neighbours 1 Si at 1.59 Å, 2 Be at 1.65 Å
O ×8 at 0.2523 0.1064 0.1070; neighbours 2 Si at 1.61 Å, 1 Na at 2.95 Å
O ×8 at 0.4470 0.0645 0.2013; neighbours 1 Be at 1.58 Å, 1 Si at 1.59 Å, 2 Na at 2.38–2.47 Å
O ×4 at 0.3813 0.2500 0.2103; neighbours 2 Si at 1.62 Å
O ×8 at 0.3014 0.1231 0.4497; neighbours 2 Si at 1.64 Å, 1 Na at 2.59 Å
O ×4 at 0.3671 0.2500 0.7018; neighbours 2 Si at 1.62 Å
O ×8 at 0.4014 0.0610 0.7589; neighbours 1 Be at 1.57 Å, 1 Si at 1.58 Å, 1 Na at 2.33 Å
O ×4 at 0.0851 0.2500 0.4585; neighbours 2 Na at 2.66 Å
Volume 155.7 Å³ per formula unit, formation energy -862 kcal/mol